Crystal structure (calculated, ±0.9 kcal/mol per atom)

### Ag2USe2O8
Space group P2_1/c (No. 14), 52 atoms in the conventional cell
Cell: a = 5.835 Å, b = 6.509 Å, c = 21.329 Å, β = 99.08 °
U ×4; neighbours 7 O at 1.79–2.42 Å
Ag ×4; neighbours 4 O at 2.30–2.69 Å
Ag ×4; neighbours 5 O at 2.27–2.61 Å
Se ×4; neighbours 3 O at 1.70–1.71 Å
Se ×4; neighbours 3 O at 1.68–1.70 Å
O ×4; neighbours 1 Se at 1.70 Å, 1 U at 2.36 Å, 1 Ag at 2.37 Å
O ×4; neighbours 1 U at 1.79 Å
O ×4; neighbours 1 Se at 1.71 Å, 1 Ag at 2.36 Å, 1 U at 2.39 Å
O ×4; neighbours 1 Se at 1.70 Å, 1 Ag at 2.27 Å, 1 U at 2.36 Å
O ×4; neighbours 1 Se at 1.70 Å, 1 U at 2.38 Å, 1 Ag at 2.50 Å
O ×4; neighbours 1 Se at 1.70 Å, 1 U at 2.42 Å, 2 Ag at 2.61–2.69 Å
O ×4; neighbours 1 Se at 1.68 Å, 3 Ag at 2.30–2.59 Å
O ×4; neighbours 1 U at 1.79 Å
Volume 200.0 Å³ per formula unit, formation energy -457 kcal/mol

Crystal structures (±0.7 kcal/mol per atom)

Ag2TiSiO5
Space group P4/nmm (No. 129), 18 atoms in the conventional cell, origin choice 2
Cell: a = 6.474 Å, c = 5.391 Å
Ti ×2 at 0.2500 0.2500 0.9339; neighbours 5 O at 1.69–1.98 Å
Si ×2 at 0.7500 0.2500 0.0000; neighbours 4 O at 1.63 Å
Ag ×4 at 0.5000 0.0000 0.5000; neighbours 6 O at 2.41–2.66 Å
O ×8 at 0.5431 0.2500 0.8283; neighbours 1 Si at 1.63 Å, 1 Ti at 1.98 Å, 2 Ag at 2.41 Å
O ×2 at 0.2500 0.2500 0.2468; neighbours 1 Ti at 1.69 Å, 4 Ag at 2.66 Å
Volume 113.0 Å³ per formula unit, formation energy -454 kcal/mol

Ag3YSi2O7
Space group P6_3/m (No. 176), 78 atoms in the conventional cell
Cell: a = 9.414 Å, c = 13.846 Å
Y ×4 at 0.3333 0.6667 0.4829; neighbours 6 O at 2.23–2.25 Å
Y ×2 at 0.0000 0.0000 0.2500; neighbours 6 O at 2.27 Å
Si ×12 at 0.6701 0.0175 0.3591; neighbours 4 O at 1.61–1.66 Å
Ag ×12 at 0.0070 0.3252 0.4059; neighbours 4 O at 2.28–2.64 Å
Ag ×2 at 0.6667 0.3333 0.2500; neighbours 3 O at 2.30 Å
Ag ×2 at 0.3333 0.6667 0.2500; neighbours 6 O at 2.54 Å
Ag ×2 at 0.0000 0.0000 0.5000; neighbours 6 O at 2.61 Å
O ×12 at 0.1514 0.2020 0.3577; neighbours 1 Si at 1.62 Å, 1 Y at 2.27 Å, 2 Ag at 2.28–2.61 Å
O ×12 at 0.3921 0.5158 0.3818; neighbours 1 Si at 1.61 Å, 1 Y at 2.25 Å, 2 Ag at 2.34–2.54 Å
O ×12 at 0.7308 0.1722 0.4317; neighbours 1 Si at 1.62 Å, 1 Y at 2.23 Å, 2 Ag at 2.28–2.64 Å
O ×6 at 0.6761 0.0942 0.2500; neighbours 2 Si at 1.66 Å, 1 Ag at 2.30 Å
Volume 177.1 Å³ per formula unit, formation energy -697 kcal/mol

AgSmO2
Space group P6_3/mmc (No. 194), 8 atoms in the conventional cell
Cell: a = 3.620 Å, c = 12.290 Å
Sm ×2 at 0.0000 0.0000 0.0000; neighbours 6 O at 2.33 Å
Ag ×2 at 0.3333 0.6667 0.2500; neighbours 2 O at 2.04 Å
O ×4 at 0.3333 0.6667 0.0837; neighbours 1 Ag at 2.04 Å, 3 Sm at 2.33 Å
Volume 69.7 Å³ per formula unit, formation energy -223 kcal/mol

AgSmO2
Space group R-3m (No. 166), 12 atoms in the conventional cell
Cell: a = 3.620 Å, c = 18.438 Å
Sm ×3 at 0.3333 0.6667 0.1667; neighbours 6 O at 2.33 Å
Ag ×3 at 0.0000 0.0000 0.0000; neighbours 2 O at 2.04 Å
O ×6 at 0.0000 0.0000 0.1109; neighbours 1 Ag at 2.04 Å, 3 Sm at 2.33 Å
Volume 69.7 Å³ per formula unit, formation energy -223 kcal/mol

Ag2Sm2O5
Space group Cc (No. 9), 36 atoms in the conventional cell
Cell: a = 16.231 Å, b = 5.834 Å, c = 5.840 Å, β = 106.35 °
Sm ×4 at 0.8721 0.2438 0.6803; neighbours 6 O at 2.16–3.14 Å
Sm ×4 at 0.1335 0.7491 0.3752; neighbours 6 O at 2.17–2.97 Å
Ag ×4 at 0.2468 0.7717 0.9821; neighbours 6 O at 1.97–2.58 Å
Ag ×4 at 0.9987 0.2620 0.2884; neighbours 4 O at 2.28–2.40 Å
O ×4 at 0.2009 0.4750 0.6414; neighbours 2 Ag at 1.97–2.58 Å, 3 Sm at 2.28–3.14 Å
O ×4 at 0.7973 0.5369 0.8574; neighbours 2 Ag at 1.98–2.39 Å, 3 Sm at 2.32–2.97 Å
O ×4 at 0.8709 0.1221 0.0568; neighbours 2 Ag at 2.13–2.28 Å, 2 Sm at 2.25–2.32 Å
O ×4 at 0.1278 0.8757 0.7629; neighbours 2 Ag at 2.08–2.29 Å, 2 Sm at 2.28–2.41 Å
O ×4 at 0.0016 0.3391 0.6916; neighbours 2 Sm at 2.16 Å, 2 Ag at 2.38 Å
Volume 132.7 Å³ per formula unit, formation energy -411 kcal/mol

AgSnO3
Space group Cmmm (No. 65), 20 atoms in the conventional cell
Cell: a = 7.339 Å, b = 10.587 Å, c = 3.237 Å
Ag ×2 at 0.5000 0.0000 0.5000; neighbours 4 O at 1.97 Å
Ag ×2 at 0.0000 0.0000 0.5000; neighbours 8 O at 2.50–2.62 Å
Sn ×4 at 0.7500 0.2500 0.0000; neighbours 6 O at 1.98–2.11 Å
O ×8 at 0.3052 0.1284 0.5000; neighbours 2 Ag at 1.97–2.62 Å, 2 Sn at 2.11 Å
O ×4 at 0.0000 0.1794 0.0000; neighbours 2 Sn at 1.98 Å, 2 Ag at 2.50 Å
Volume 62.9 Å³ per formula unit, formation energy -131 kcal/mol